Crystal structures (computed, ±0.03 eV/atom)

Rb2S
Space group P6_3/mmc (No. 194), 6 atoms in the conventional cell
Cell: a = 5.476 Å, c = 7.255 Å
Rb ×2; neighbours 6 S at 3.64 Å
Rb ×2; neighbours 5 S at 3.16–3.63 Å
S ×2; neighbours 11 Rb at 3.16–3.64 Å
Volume 94.2 Å³ per formula unit, formation energy -1.162 eV/atom
Same arrangement of atoms: Na2S, BaH2, EuH2, YbH2

RbS
Space group C2/m (No. 12), 8 atoms in the conventional cell
Cell: a = 11.474 Å, b = 4.480 Å, c = 4.970 Å, β = 102.33 °
Rb ×4; neighbours 7 S at 3.25–3.54 Å
S ×4; neighbours 1 S at 2.13 Å, 7 Rb at 3.25–3.54 Å
Volume 62.4 Å³ per formula unit, formation energy -1.094 eV/atom

Rb2S
Space group Fm-3m (No. 225), 12 atoms in the conventional cell
Cell: a = 7.688 Å
Rb ×8; neighbours 4 S at 3.33 Å
S ×4; neighbours 8 Rb at 3.33 Å
Volume 113.6 Å³ per formula unit, formation energy -1.212 eV/atom
Same arrangement of atoms: Li2S, SmH2, SrCl2, HfO2

Rb2S5
Space group P2_12_12_1 (No. 19), 28 atoms in the conventional cell
Cell: a = 6.540 Å, b = 6.786 Å, c = 17.355 Å
Rb ×4; neighbours 11 S at 3.26–4.03 Å
Rb ×4; neighbours 12 S at 3.33–4.24 Å
S ×4; neighbours 1 S at 2.06 Å, 5 Rb at 3.26–3.53 Å
S ×4; neighbours 2 S at 2.06–2.08 Å, 4 Rb at 3.37–3.59 Å
S ×4; neighbours 1 S at 2.06 Å, 6 Rb at 3.35–3.69 Å
S ×4; neighbours 2 S at 2.06–2.07 Å, 4 Rb at 3.41–3.83 Å
S ×4; neighbours 2 S at 2.07 Å, 4 Rb at 3.55–4.24 Å
Volume 192.6 Å³ per formula unit, formation energy -0.733 eV/atom

Rb3SbS4
Space group Pnma (No. 62), 32 atoms in the conventional cell
Cell: a = 9.504 Å, b = 10.984 Å, c = 9.727 Å
Rb ×4; neighbours 7 S at 3.21–3.76 Å
Rb ×8; neighbours 7 S at 3.30–3.69 Å
Sb ×4; neighbours 4 S at 2.32–2.34 Å
S ×8; neighbours 1 Sb at 2.32 Å, 5 Rb at 3.38–3.76 Å
S ×4; neighbours 1 Sb at 2.34 Å, 6 Rb at 3.42–3.69 Å
S ×4; neighbours 1 Sb at 2.33 Å, 5 Rb at 3.21–3.34 Å
Volume 253.8 Å³ per formula unit, formation energy -1.082 eV/atom

RbSbS2
Space group P-1 (No. 2), 16 atoms in the conventional cell
Cell: a = 6.399 Å, b = 6.422 Å, c = 12.044 Å, α = 100.87 °, β = 99.37 °, γ = 104.00 °
Rb ×2; neighbours 7 S at 3.29–3.51 Å
Rb ×2; neighbours 7 S at 3.23–3.57 Å
Sb ×2; neighbours 3 S at 2.39–2.61 Å
Sb ×2; neighbours 4 S at 2.41–2.77 Å
S ×2; neighbours 2 Sb at 2.41–2.70 Å, 3 Rb at 3.34–3.36 Å
S ×2; neighbours 1 Sb at 2.39 Å, 4 Rb at 3.23–3.48 Å
S ×2; neighbours 2 Sb at 2.44–2.61 Å, 3 Rb at 3.30–3.50 Å
S ×2; neighbours 2 Sb at 2.43–2.77 Å, 4 Rb at 3.28–3.57 Å
Volume 115.1 Å³ per formula unit, formation energy -0.848 eV/atom